Crystal structures (calculated, machine-learned potential, ±1.2 kcal/mol per atom)

### LaNi4Si
Space group Cmmm (No. 65), 12 atoms in the conventional cell
Cell: a = 5.221 Å, b = 8.305 Å, c = 3.971 Å
La ×2 at 0.0000 0.0000 0.0000; neighbours 14 Ni at 2.85–3.16 Å, 4 Si at 3.28 Å, 6 La at 3.97–4.90 Å
Si ×2 at 0.5000 0.0000 0.5000; neighbours 8 Ni at 2.38–2.45 Å, 4 La at 3.28 Å
Ni ×4 at 0.5000 0.1571 0.0000; neighbours 2 Si at 2.38 Å, 7 Ni at 2.50–3.03 Å, 3 La at 2.85–2.92 Å
Ni ×4 at 0.2500 0.7500 0.5000; neighbours 2 Si at 2.45 Å, 6 Ni at 2.50–2.61 Å, 4 La at 3.16 Å
Volume 86.1 Å³ per formula unit, formation energy -71 kcal/mol

### LaNiSi2
Space group Cmcm (No. 63), 16 atoms in the conventional cell
Cell: a = 4.213 Å, b = 16.557 Å, c = 4.093 Å
La ×4 at 0.5000 0.1074 0.7500; neighbours 10 Si at 3.12–3.23 Å, 5 Ni at 3.19–3.48 Å, 6 La at 4.09–4.21 Å
Si ×4 at 0.5000 0.4591 0.7500; neighbours 1 Ni at 2.34 Å, 2 Si at 2.45 Å, 6 La at 3.14–3.23 Å
Si ×4 at 0.0000 0.2501 0.7500; neighbours 4 Ni at 2.34–2.39 Å, 4 La at 3.12–3.17 Å
Ni ×4 at 0.5000 0.3178 0.7500; neighbours 5 Si at 2.34–2.39 Å, 5 La at 3.19–3.48 Å
Volume 71.4 Å³ per formula unit, formation energy -77 kcal/mol

### La3Ni3Si7
Space group Amm2 (No. 38), 26 atoms in the conventional cell
Cell: a = 4.207 Å, b = 4.124 Å, c = 26.106 Å
La ×2 at 0.5000 0.5000 0.4995; neighbours 12 Si at 3.11–3.22 Å, 6 Ni at 3.21–3.50 Å, 4 La at 4.12–4.21 Å
La ×2 at 0.0000 0.0000 0.3142; neighbours 11 Si at 3.11–3.84 Å, 4 Ni at 3.26 Å, 6 La at 4.03–4.21 Å
La ×2 at 0.0000 0.5000 0.1815; neighbours 10 Si at 3.13–3.23 Å, 5 Ni at 3.20–3.47 Å, 6 La at 4.03–4.21 Å
Si ×2 at 0.5000 0.0000 0.4066; neighbours 2 Ni at 2.30 Å, 2 Si at 2.54 Å, 4 La at 3.18–3.20 Å
Si ×2 at 0.5000 0.5000 0.0911; neighbours 4 Ni at 2.34–2.38 Å, 4 La at 3.16 Å
Si ×2 at 0.5000 0.0000 0.2233; neighbours 1 Ni at 2.34 Å, 2 Si at 2.47 Å, 6 La at 3.14–3.17 Å
Si ×2 at 0.5000 0.5000 0.2754; neighbours 1 Ni at 2.40 Å, 2 Si at 2.47 Å, 6 La at 3.11–3.23 Å
Si ×2 at 0.0000 0.0000 0.0913; neighbours 4 Ni at 2.34–2.38 Å, 4 La at 3.13–3.19 Å
Si ×2 at 0.0000 0.5000 0.4060; neighbours 2 Ni at 2.33 Å, 2 Si at 2.52 Å, 4 La at 3.16–3.22 Å
Si ×2 at 0.0000 0.0000 0.4614; neighbours 1 Ni at 2.28 Å, 4 Si at 2.52–2.54 Å, 5 La at 3.11–3.84 Å
Ni ×2 at 0.5000 0.0000 0.1336; neighbours 5 Si at 2.34–2.38 Å, 5 La at 3.20–3.50 Å
Ni ×2 at 0.5000 0.5000 0.3673; neighbours 5 Si at 2.30–2.40 Å, 5 La at 3.26–3.45 Å
Ni ×2 at 0.0000 0.5000 0.0486; neighbours 5 Si at 2.28–2.38 Å, 5 La at 3.21–3.47 Å
Volume 226.4 Å³ per formula unit, formation energy -229 kcal/mol

### LaNiSi
Space group I4_1md (No. 109), 12 atoms in the conventional cell
Cell: a = 4.177 Å, c = 14.031 Å
La ×4 at 0.5000 0.5000 0.2489; neighbours 6 Ni at 3.09–3.20 Å, 6 Si at 3.16 Å, 8 La at 4.08–4.18 Å
Si ×4 at 0.0000 0.0000 0.1680; neighbours 3 Ni at 2.37 Å, 6 La at 3.16 Å
Ni ×4 at 0.5000 0.0000 0.0871; neighbours 3 Si at 2.37 Å, 6 La at 3.09–3.20 Å
Volume 61.2 Å³ per formula unit, formation energy -50 kcal/mol
Same arrangement of atoms: CePtSi, NdNiSi, SmAlSi, SmGaSi

* * *

Crystal structures (±5 kJ/mol per atom)

### LaNiSn2
Space group Cmcm (No. 63), 16 atoms in the conventional cell
Cell: a = 4.475 Å, b = 18.155 Å, c = 4.509 Å
La ×4; neighbours 10 Sn at 3.37–3.60 Å, 5 Ni at 3.44–3.79 Å, 6 La at 4.47–4.55 Å
Ni ×4; neighbours 5 Sn at 2.47–2.57 Å, 5 La at 3.44–3.79 Å
Sn ×4; neighbours 1 Ni at 2.47 Å, 2 Sn at 2.81 Å, 6 La at 3.37–3.60 Å
Sn ×4; neighbours 4 Ni at 2.56 Å, 4 Sn at 3.18 Å, 4 La at 3.39–3.42 Å
Volume 91.6 Å³ per formula unit, formation energy −298 kJ/mol

### La4Ni3Sn8
Space group Pmm2 (No. 25), 15 atoms in the conventional cell
Cell: a = 4.486 Å, b = 4.496 Å, c = 17.907 Å
La ×1; neighbours 10 Sn at 3.33–3.53 Å, 4 Ni at 3.50 Å, 6 La at 4.45–4.50 Å
La ×1; neighbours 10 Sn at 3.38–3.72 Å, 5 Ni at 3.45–3.79 Å, 6 La at 4.44–4.50 Å
La ×1; neighbours 10 Sn at 3.29–3.50 Å, 1 Ni at 3.64 Å, 6 La at 4.44–4.50 Å
La ×1; neighbours 10 Sn at 3.37–3.62 Å, 5 Ni at 3.45–3.79 Å, 6 La at 4.45–4.50 Å
Ni ×1; neighbours 5 Sn at 2.47–2.56 Å, 5 La at 3.45–3.79 Å
Ni ×1; neighbours 5 Sn at 2.48–2.56 Å, 5 La at 3.50–3.64 Å
Ni ×1; neighbours 5 Sn at 2.48–2.56 Å, 5 La at 3.45–3.79 Å
Sn ×1; neighbours 2 Sn at 2.89 Å, 6 La at 3.29–3.72 Å
Sn ×1; neighbours 1 Ni at 2.47 Å, 2 Sn at 2.82 Å, 6 La at 3.37–3.53 Å
Sn ×1; neighbours 1 Ni at 2.48 Å, 2 Sn at 2.82 Å, 6 La at 3.33–3.62 Å
Sn ×1; neighbours 1 Ni at 2.48 Å, 2 Sn at 2.89 Å, 6 La at 3.38–3.50 Å
Sn ×1; neighbours 2 Ni at 2.55 Å, 4 Sn at 3.18 Å, 4 La at 3.31–3.49 Å
Sn ×1; neighbours 4 Ni at 2.55 Å, 4 Sn at 3.18 Å, 4 La at 3.41 Å
Sn ×1; neighbours 2 Ni at 2.56 Å, 4 Sn at 3.18 Å, 4 La at 3.30–3.50 Å
Sn ×1; neighbours 4 Ni at 2.56 Å, 4 Sn at 3.18 Å, 4 La at 3.41 Å
Volume 361.2 Å³ per formula unit, formation energy −1126 kJ/mol